Relaxed crystal structures (calculated, ±3 kJ/mol per atom)

### CsPS3
Space group Immm (No. 71), 20 atoms in the conventional cell
Cell: a = 7.103 Å, b = 8.717 Å, c = 9.378 Å
Cs ×4 at 0.5000 0.7346 0.5000; neighbours 10 S at 3.59–3.72 Å
P ×4 at 0.0000 0.5000 0.6574; neighbours 4 S at 1.97–2.14 Å
S ×4 at 0.0000 0.3223 0.5000; neighbours 2 P at 2.14 Å, 2 Cs at 3.59 Å
S ×8 at 0.2382 0.5000 0.7650; neighbours 1 P at 1.97 Å, 4 Cs at 3.62–3.72 Å
Volume 145.2 Å³ per formula unit, formation energy -411 kJ/mol

### CsSnPS4
Space group Pnma (No. 62), 28 atoms in the conventional cell
Cell: a = 18.253 Å, b = 6.623 Å, c = 6.127 Å
Cs ×4 at 0.2966 0.2500 0.3788; neighbours 11 S at 3.42–4.18 Å
Sn ×4 at 0.9973 0.2500 0.7104; neighbours 4 S at 2.69–2.99 Å
P ×4 at 0.4035 0.7500 0.6881; neighbours 4 S at 2.00–2.08 Å
S ×4 at 0.5164 0.7500 0.6472; neighbours 1 P at 2.08 Å, 1 Sn at 2.69 Å, 1 Cs at 3.42 Å
S ×8 at 0.3770 0.4977 0.8630; neighbours 1 P at 2.04 Å, 1 Sn at 2.78 Å, 3 Cs at 3.58–3.85 Å
S ×4 at 0.3516 0.7500 0.4000; neighbours 1 P at 2.00 Å, 1 Sn at 2.99 Å, 4 Cs at 3.46–4.18 Å
Volume 185.1 Å³ per formula unit, formation energy -524 kJ/mol